Relaxed crystal structures (computed, from a machine-learned potential, ±6 kJ/mol per atom)

TbFe6Ge6
Space group Cmcm (No. 63), 52 atoms in the conventional cell
Cell: a = 8.137 Å, b = 17.631 Å, c = 5.108 Å
Tb ×4 at 0.0000 0.3727 0.7500; neighbours 8 Ge at 2.82–2.98 Å, 12 Fe at 3.23–3.29 Å
Fe ×8 at 0.7509 0.1249 0.7500; neighbours 6 Ge at 2.47–2.67 Å, 4 Fe at 2.55 Å, 2 Tb at 3.27 Å
Fe ×8 at 0.7499 0.5000 0.0000; neighbours 6 Ge at 2.51–2.66 Å, 4 Fe at 2.55 Å, 2 Tb at 3.29 Å
Fe ×8 at 0.7500 0.2500 0.0000; neighbours 6 Ge at 2.50–2.67 Å, 4 Fe at 2.55 Å, 2 Tb at 3.23 Å
Ge ×8 at 0.6529 0.3755 0.7500; neighbours 1 Ge at 2.49 Å, 6 Fe at 2.66–2.67 Å, 1 Tb at 2.82 Å
Ge ×4 at 0.5000 0.2950 0.2500; neighbours 6 Fe at 2.47–2.53 Å, 1 Tb at 2.96 Å
Ge ×4 at 0.0000 0.2895 0.2500; neighbours 6 Fe at 2.50–2.54 Å, 2 Tb at 2.95 Å
Ge ×4 at 0.5000 0.4595 0.2500; neighbours 6 Fe at 2.51 Å
Ge ×4 at 0.0000 0.4580 0.2500; neighbours 6 Fe at 2.51 Å, 3 Tb at 2.96–2.98 Å
Volume 183.2 Å³ per formula unit, formation energy -338 kJ/mol

ThFe2Ge2
Space group I4/mmm (No. 139), 10 atoms in the conventional cell
Cell: a = 4.105 Å, c = 9.906 Å
Th ×2 at 0.5000 0.5000 0.5000; neighbours 10 Ge at 3.19–3.63 Å, 8 Fe at 3.22 Å, 4 Th at 4.11 Å
Fe ×4 at 0.0000 0.5000 0.2500; neighbours 4 Ge at 2.36 Å, 4 Fe at 2.90 Å, 4 Th at 3.22 Å
Ge ×4 at 0.5000 0.5000 0.1333; neighbours 4 Fe at 2.36 Å, 1 Ge at 2.64 Å, 5 Th at 3.19–3.63 Å
Volume 83.5 Å³ per formula unit, formation energy -261 kJ/mol

TiFe2Ge
Space group Fm-3m (No. 225), 16 atoms in the conventional cell
Cell: a = 5.782 Å
Ti ×4 at 0.5000 0.5000 0.5000; neighbours 8 Fe at 2.50 Å, 6 Ge at 2.89 Å
Fe ×8 at 0.7500 0.7500 0.7500; neighbours 4 Ti at 2.50 Å, 4 Ge at 2.50 Å, 6 Fe at 2.89 Å
Ge ×4 at 0.5000 0.0000 0.5000; neighbours 8 Fe at 2.50 Å, 6 Ti at 2.89 Å
Volume 48.3 Å³ per formula unit, formation energy -173 kJ/mol

TmFe4Ge2
Space group P4_2/mnm (No. 136), 14 atoms in the conventional cell
Cell: a = 7.233 Å, c = 3.850 Å
Tm ×2 at 0.0000 0.0000 0.0000; neighbours 6 Ge at 2.92 Å, 12 Fe at 3.14–3.27 Å, 2 Tm at 3.85 Å
Fe ×8 at 0.6463 0.0917 0.5000; neighbours 4 Ge at 2.43–3.25 Å, 6 Fe at 2.50–2.68 Å, 3 Tm at 3.14–3.27 Å
Ge ×4 at 0.2147 0.2147 0.5000; neighbours 8 Fe at 2.43–3.25 Å, 3 Tm at 2.92 Å
Volume 100.7 Å³ per formula unit, formation energy -206 kJ/mol

Tm9Fe10Ge10
Space group Immm (No. 71), 58 atoms in the conventional cell
Cell: a = 5.340 Å, b = 13.236 Å, c = 13.907 Å
Tm ×2 at 0.0000 0.5000 0.5000; neighbours 6 Ge at 2.91–3.50 Å, 12 Fe at 2.98–3.18 Å, 2 Tm at 3.75 Å
Tm ×4 at 0.0000 0.7835 0.5000; neighbours 6 Ge at 2.84–3.16 Å, 4 Fe at 3.14 Å, 7 Tm at 3.39–3.94 Å
Tm ×4 at 0.5000 0.5000 0.1943; neighbours 6 Ge at 2.78–3.01 Å, 5 Fe at 2.93–3.13 Å, 6 Tm at 3.40–3.94 Å
Tm ×8 at 0.5000 0.8533 0.6352; neighbours 7 Ge at 2.91–3.06 Å, 4 Fe at 3.07–3.22 Å, 6 Tm at 3.39–3.88 Å
Fe ×4 at 0.5000 0.5000 0.4051; neighbours 5 Fe at 2.47–2.64 Å, 4 Ge at 2.62–3.11 Å, 3 Tm at 2.93–2.98 Å
Fe ×16 at 0.2538 0.3553 0.3455; neighbours 4 Ge at 2.45–2.54 Å, 3 Fe at 2.47–2.71 Å, 5 Tm at 3.07–3.22 Å
Ge ×4 at 0.2513 0.5000 0.0000; neighbours 2 Ge at 2.66–2.68 Å, 8 Tm at 3.01–3.16 Å
Ge ×4 at 0.5000 0.6713 0.5000; neighbours 6 Fe at 2.54–2.62 Å, 6 Tm at 3.06–3.50 Å
Ge ×4 at 0.0000 0.5000 0.2906; neighbours 6 Fe at 2.47–3.11 Å, 5 Tm at 2.91–2.99 Å
Ge ×8 at 0.0000 0.7901 0.7041; neighbours 4 Fe at 2.45–2.52 Å, 5 Tm at 2.78–2.96 Å
Volume 491.5 Å³ per formula unit, formation energy -1656 kJ/mol

TmFeGe2
Space group P2_1/m (No. 11), 8 atoms in the conventional cell
Cell: a = 4.334 Å, b = 4.107 Å, c = 8.039 Å, β = 103.28 °
Tm ×2 at 0.6299 0.7500 0.7115; neighbours 10 Ge at 2.95–3.50 Å, 5 Fe at 3.05–3.56 Å, 6 Tm at 3.91–4.33 Å
Fe ×2 at 0.8851 0.7500 0.1125; neighbours 5 Ge at 2.26–2.40 Å, 5 Tm at 3.05–3.56 Å, 2 Fe at 3.05 Å
Ge ×2 at 0.9165 0.7500 0.4000; neighbours 1 Fe at 2.28 Å, 2 Ge at 2.61 Å, 6 Tm at 3.04–3.50 Å
Ge ×2 at 0.3206 0.7500 0.0028; neighbours 4 Fe at 2.26–2.40 Å, 2 Ge at 2.58 Å, 4 Tm at 2.95–3.35 Å
Volume 69.6 Å³ per formula unit, formation energy -202 kJ/mol